Relaxed crystal structures (calculated, ±3 kJ/mol per atom)

### K15Nd7Zr9P24O96
Space group P1 (No. 1), 151 atoms in the conventional cell
Cell: a = 10.238 Å, b = 10.337 Å, c = 20.506 Å, α = 89.93 °, β = 89.73 °, γ = 89.60 °
K: neighbours 9 to 12 O at 2.56–3.55 Å
Nd: neighbours 6 to 8 O at 2.29–3.05 Å
Zr: neighbours 6 O at 1.99–2.14 Å
P: neighbours 4 O at 1.50–1.56 Å
O: neighbours 1 P at 1.50–1.56 Å, 0 to 1 Zr at 1.99–2.14 Å, 0 to 3 K at 2.56–3.55 Å, 0 to 2 Nd at 2.29–3.05 Å
Volume 2170.1 Å³ per formula unit, formation energy -44415 kJ/mol

---

### OsC6Sb2O6F12
Space group P4/mnc (No. 128), 54 atoms in the conventional cell
Cell: a = 8.099 Å, c = 12.152 Å
Sb ×4 at 0.5000 0.0000 0.7500
Os ×2 at 0.0000 0.0000 0.5000
C ×8 at 0.1313 0.2123 0.5000
C ×4 at 0.5000 0.5000 0.1660
O ×8 at 0.7971 0.6695 0.5000
O ×4 at 0.5000 0.5000 0.2582
F ×8 at 0.8364 0.6636 0.7500
F ×16 at 0.8789 0.3909 0.8602
Volume 398.6 Å³ per formula unit, formation energy -4469 kJ/mol
Same arrangement of atoms: RuC6Sb2O6F12

---

### Li2FeF5
Space group P-1 (No. 2), 16 atoms in the conventional cell
Cell: a = 5.000 Å, b = 5.567 Å, c = 7.030 Å, α = 108.91 °, β = 90.23 °, γ = 116.09 °
Li ×1 at 0.5000 0.0000 0.5000
Li ×2 at 0.8461 0.7169 0.7808
Li ×1 at 0.5000 0.0000 0.0000
Fe ×2 at 0.1253 0.2526 0.7270
F ×2 at 0.1474 0.6128 0.8374
F ×2 at 0.4919 0.6362 0.3515
F ×2 at 0.0695 0.8405 0.5539
F ×2 at 0.2823 0.9796 0.2455
F ×2 at 0.7442 0.8146 0.0499
Volume 81.9 Å³ per formula unit, formation energy -2231 kJ/mol

---

### CsMg6SbO8
Space group P1 (No. 1), 16 atoms in the conventional cell
Cell: a = 5.540 Å, b = 5.632 Å, c = 7.961 Å, α = 103.30 °, β = 108.18 °, γ = 100.56 °
Cs ×1 at 0.6777 0.7316 0.8400
Mg ×1 at 0.8555 0.3411 0.0905
Mg ×1 at 0.9467 0.6146 0.4724
Mg ×1 at 0.9326 0.3225 0.7160
Mg ×1 at 0.4161 0.3676 0.1966
Mg ×1 at 0.2634 0.0252 0.8382
Mg ×1 at 0.7477 0.0064 0.2996
Sb ×1 at 0.3259 0.0886 0.4689
O ×1 at 0.5430 0.1924 0.7348
O ×1 at 0.1186 0.3027 0.3357
O ×1 at 0.1262 0.6560 0.7282
O ×1 at 0.7421 0.6331 0.2223
O ×1 at 0.0988 0.2792 0.9631
O ×1 at 0.6457 0.3185 0.4512
O ×1 at 0.5518 0.0937 0.0818
O ×1 at 0.0082 0.0266 0.5607
Volume 220.7 Å³ per formula unit, formation energy -3824 kJ/mol

---

Relaxed crystal structure (±1.5 kcal/mol per atom)

### Th2Ni7
Space group R-3m (No. 166), 54 atoms in the conventional cell
Cell: a = 4.975 Å, c = 36.923 Å
Th ×6 at 0.0000 0.0000 0.9506; neighbours 18 Ni at 2.88–3.33 Å, 8 Th at 3.54–4.97 Å
Th ×6 at 0.0000 0.0000 0.8546; neighbours 12 Ni at 2.82–3.24 Å, 10 Th at 3.27–4.97 Å
Ni ×18 at 0.0007 0.5003 0.8908; neighbours 7 Ni at 2.46–2.56 Å, 5 Th at 2.82–3.33 Å
Ni ×9 at 0.5000 0.0000 0.0000; neighbours 8 Ni at 2.48 Å, 4 Th at 3.08 Å
Ni ×6 at 0.0000 0.0000 0.7216; neighbours 9 Ni at 2.46–2.87 Å, 3 Th at 2.88 Å
Ni ×6 at 0.6667 0.3333 0.9453; neighbours 9 Ni at 2.48–2.87 Å, 3 Th at 2.88 Å
Ni ×3 at 0.6667 0.3333 0.8333; neighbours 6 Ni at 2.56 Å, 6 Th at 2.98 Å
Volume 131.9 Å³ per formula unit, formation energy -89 kcal/mol
Same arrangement of atoms: Ce2Co7, La2Ni7, Pr2Co7, La2Co7